## Relaxed crystal structures (computed, ±5 kJ/mol per atom)

TiMo2
Space group Fmmm (No. 69), 12 atoms in the conventional cell
Cell: a = 3.139 Å, b = 4.535 Å, c = 13.250 Å
Ti ×4 at 0.0000 0.0000 0.0000
Mo ×8 at 0.0000 0.0000 0.3314
Volume 47.2 Å³ per formula unit, formation energy -9 kJ/mol

---

TiMo
Space group P2_1/m (No. 11), 4 atoms in the conventional cell
Cell: a = 2.809 Å, b = 4.478 Å, c = 5.193 Å, β = 102.48 °
Ti ×2 at 0.1491 0.7500 0.8730
Mo ×2 at 0.6036 0.7500 0.3815
Volume 31.9 Å³ per formula unit, formation energy -7 kJ/mol